# Crystal structures (calculated, from a machine-learned potential, ±0.7 kcal/mol per atom)

### La2Hf2O7
Space group P2_1 (No. 4), 44 atoms in the conventional cell
Cell: a = 8.012 Å, b = 5.709 Å, c = 13.694 Å, β = 98.43 °
La ×2 at 0.2284 0.2678 0.4064; neighbours 10 O at 2.35–3.28 Å
La ×2 at 0.1425 0.8300 0.0690; neighbours 7 O at 2.35–2.67 Å
La ×2 at 0.2817 0.7576 0.6207; neighbours 10 O at 2.45–3.34 Å
La ×2 at 0.3557 0.2688 0.8973; neighbours 9 O at 2.41–3.40 Å
Hf ×2 at 0.0767 0.7735 0.8177; neighbours 6 O at 1.99–2.16 Å
Hf ×2 at 0.0299 0.2684 0.6149; neighbours 6 O at 1.99–2.21 Å
Hf ×2 at 0.4158 0.2805 0.1784; neighbours 6 O at 1.96–2.21 Å
Hf ×2 at 0.4728 0.7684 0.3825; neighbours 6 O at 1.99–2.26 Å
O ×2 at 0.0170 0.9513 0.6805; neighbours 2 Hf at 2.03–2.13 Å, 2 La at 2.39–2.63 Å
O ×2 at 0.0837 0.0466 0.9123; neighbours 1 Hf at 2.02 Å, 3 La at 2.46–2.56 Å
O ×2 at 0.1753 0.1815 0.1990; neighbours 2 Hf at 2.07 Å, 2 La at 2.67–2.85 Å
O ×2 at 0.2244 0.8416 0.3950; neighbours 2 Hf at 2.06 Å, 3 La at 2.44–3.28 Å
O ×2 at 0.1298 0.5527 0.9305; neighbours 1 Hf at 1.99 Å, 3 La at 2.46–2.53 Å
O ×2 at 0.0484 0.5486 0.5171; neighbours 2 Hf at 2.11–2.21 Å, 3 La at 2.48–2.87 Å
O ×2 at 0.1219 0.4832 0.7237; neighbours 2 Hf at 1.99–2.16 Å, 2 La at 2.57–3.06 Å
O ×2 at 0.3762 0.5818 0.1101; neighbours 1 Hf at 1.96 Å, 3 La at 2.35–3.40 Å
O ×2 at 0.4303 0.4451 0.3216; neighbours 2 Hf at 2.03–2.16 Å, 2 La at 2.35–2.56 Å
O ×2 at 0.3253 0.8715 0.8017; neighbours 2 Hf at 2.11 Å, 2 La at 2.54–2.61 Å
O ×2 at 0.2712 0.1785 0.5849; neighbours 2 Hf at 2.10 Å, 3 La at 2.45–3.34 Å
O ×2 at 0.4082 0.0723 0.0579; neighbours 1 Hf at 2.03 Å, 3 La at 2.45–2.57 Å
O ×2 at 0.5387 0.0478 0.4816; neighbours 2 Hf at 2.11–2.26 Å, 3 La at 2.46–2.84 Å
O ×2 at 0.5100 0.9810 0.2729; neighbours 2 Hf at 1.99–2.21 Å, 2 La at 2.59–2.96 Å
Volume 154.9 Å³ per formula unit, formation energy -980 kcal/mol

### Sb6O5F8
Space group P1 (No. 1), 19 atoms in the conventional cell
Cell: a = 4.331 Å, b = 6.069 Å, c = 12.828 Å, α = 86.38 °, β = 84.13 °, γ = 84.96 °
Sb ×1 at 0.6755 0.1388 0.9211; neighbours 3 O at 1.95–2.05 Å
Sb ×1 at 0.8062 0.3415 0.2743; neighbours 3 F at 1.92–1.96 Å
Sb ×1 at 0.6259 0.2223 0.6045; neighbours 2 O at 1.93–1.96 Å, 1 F at 1.96 Å
Sb ×1 at 0.1473 0.8219 0.4606; neighbours 1 O at 1.93 Å, 2 F at 1.96 Å
Sb ×1 at 0.1599 0.8256 0.0642; neighbours 1 F at 1.94 Å, 2 O at 2.00–2.07 Å
Sb ×1 at 0.1884 0.8087 0.7623; neighbours 2 O at 1.95 Å, 1 F at 2.02 Å
O ×1 at 0.2816 0.0431 0.6560; neighbours 2 Sb at 1.95 Å
O ×1 at 0.2398 0.0280 0.9299; neighbours 2 Sb at 2.05–2.07 Å
O ×1 at 0.7320 0.8782 0.0163; neighbours 2 Sb at 1.95–2.00 Å
O ×1 at 0.7785 0.9674 0.7930; neighbours 2 Sb at 1.96–1.99 Å
O ×1 at 0.7867 0.0222 0.4974; neighbours 2 Sb at 1.93 Å
F ×1 at 0.1531 0.9622 0.3184; neighbours 1 Sb at 1.96 Å
F ×1 at 0.7407 0.6280 0.2036; neighbours 1 Sb at 1.92 Å
F ×1 at 0.2483 0.3942 0.2460; neighbours 1 Sb at 1.96 Å
F ×1 at 0.3439 0.3518 0.5032; neighbours 1 Sb at 1.96 Å
F ×1 at 0.2265 0.5623 0.9844; neighbours 1 Sb at 1.94 Å
F ×1 at 0.8459 0.2174 0.1383; neighbours 1 Sb at 1.93 Å
F ×1 at 0.8642 0.6160 0.4196; neighbours 1 Sb at 1.96 Å
F ×1 at 0.9851 0.6701 0.6501; neighbours 1 Sb at 2.02 Å
Volume 333.6 Å³ per formula unit, formation energy -863 kcal/mol